# Crystal structures (computed, ±5 kJ/mol per atom)

Ba2EuNbO6
Space group I4/m (No. 87), 20 atoms in the conventional cell
Cell: a = 5.964 Å, c = 8.544 Å
Ba ×4 at 0.0000 0.5000 0.2500; neighbours 12 O at 2.79–3.24 Å
Eu ×2 at 0.5000 0.5000 0.5000; neighbours 6 O at 2.28 Å
Nb ×2 at 0.0000 0.0000 0.5000; neighbours 6 O at 1.99 Å
O ×8 at 0.6939 0.2284 0.0000; neighbours 1 Nb at 1.99 Å, 1 Eu at 2.28 Å, 4 Ba at 2.79–3.24 Å
O ×4 at 0.5000 0.5000 0.2335; neighbours 1 Nb at 1.99 Å, 1 Eu at 2.28 Å, 4 Ba at 2.99 Å
Volume 152.0 Å³ per formula unit, formation energy -3181 kJ/mol

Li2Fe2Si6O15
Space group P2_1/c (No. 14), 100 atoms in the conventional cell
Cell: a = 11.221 Å, b = 10.092 Å, c = 14.651 Å, β = 130.36 °
Li ×4 at 0.9725 0.8102 0.4283; neighbours 4 O at 1.89–2.46 Å
Li ×4 at 0.3564 0.2441 0.8484; neighbours 4 O at 1.98–2.22 Å
Fe ×4 at 0.5109 0.0092 0.7516; neighbours 4 O at 1.97–2.03 Å
Fe ×4 at 0.6831 0.7482 0.8504; neighbours 6 O at 1.98–2.29 Å
Si ×4 at 0.3444 0.8093 0.5395; neighbours 4 O at 1.60–1.64 Å
Si ×4 at 0.6281 0.1859 0.6574; neighbours 4 O at 1.59–1.64 Å
Si ×4 at 0.8971 0.5516 0.0803; neighbours 4 O at 1.57–1.64 Å
Si ×4 at 0.1272 0.0545 0.2220; neighbours 4 O at 1.59–1.63 Å
Si ×4 at 0.2543 0.9791 0.7754; neighbours 4 O at 1.60–1.63 Å
Si ×4 at 0.7741 0.4833 0.5277; neighbours 4 O at 1.58–1.63 Å
O ×4 at 0.7116 0.3242 0.7274; neighbours 2 Si at 1.62 Å
O ×4 at 0.2519 0.6724 0.5104; neighbours 2 Si at 1.61–1.63 Å
O ×4 at 0.4932 0.8324 0.6770; neighbours 1 Si at 1.60 Å, 2 Fe at 2.03–2.17 Å, 1 Li at 2.14 Å
O ×4 at 0.4800 0.1516 0.6456; neighbours 1 Si at 1.59 Å, 2 Fe at 1.97–2.11 Å
O ×4 at 0.6362 0.5791 0.7261; neighbours 1 Si at 1.60 Å, 2 Fe at 2.01–2.29 Å, 1 Li at 2.02 Å
O ×4 at 0.3262 0.4293 0.5901; neighbours 1 Si at 1.58 Å, 2 Fe at 1.97–2.06 Å
O ×4 at 0.8735 0.6605 0.9930; neighbours 1 Si at 1.57 Å, 1 Li at 1.89 Å, 1 Fe at 1.98 Å
O ×4 at 0.1745 0.1841 0.1906; neighbours 1 Si at 1.59 Å, 2 Li at 1.91–1.98 Å, 1 Fe at 2.15 Å
O ×4 at 0.2493 0.9338 0.2707; neighbours 2 Si at 1.61 Å
O ×4 at 0.7894 0.4196 0.0111; neighbours 2 Si at 1.61–1.64 Å, 1 Li at 2.46 Å
O ×4 at 0.9595 0.9918 0.1126; neighbours 2 Si at 1.61 Å
O ×4 at 0.0731 0.4876 0.1594; neighbours 2 Si at 1.63 Å, 1 Li at 2.07 Å
O ×4 at 0.5786 0.1956 0.5249; neighbours 2 Si at 1.64 Å, 1 Li at 2.22 Å
O ×4 at 0.2814 0.0121 0.8958; neighbours 2 Si at 1.62 Å
O ×4 at 0.1297 0.1020 0.3300; neighbours 2 Si at 1.61–1.63 Å
Volume 316.1 Å³ per formula unit, formation energy -6751 kJ/mol

LiMnPO4
Space group P6_1 (No. 169), 168 atoms in the conventional cell
Cell: a = 9.680 Å, c = 22.792 Å
Li ×6 at 0.8148 0.7079 0.1081; neighbours 4 O at 1.86–2.01 Å
Li ×6 at 0.7676 0.6719 0.7533; neighbours 4 O at 1.87–1.98 Å
Li ×6 at 0.7549 0.6329 0.4298; neighbours 4 O at 1.88–1.98 Å
Li ×6 at 0.6620 0.3466 0.5888; neighbours 4 O at 1.89–2.01 Å
Mn ×6 at 0.0290 0.0230 0.5475; neighbours 5 O at 2.05–2.32 Å
Mn ×6 at 0.5621 0.5362 0.8772; neighbours 6 O at 2.08–2.39 Å
Mn ×6 at 0.4765 0.4311 0.0307; neighbours 6 O at 2.04–2.66 Å
Mn ×6 at 0.5026 0.4388 0.6842; neighbours 5 O at 2.10–2.30 Å
P ×6 at 0.7920 0.6959 0.6250; neighbours 4 O at 1.53 Å
P ×6 at 0.7607 0.6794 0.3000; neighbours 4 O at 1.52–1.57 Å
P ×6 at 0.7970 0.6595 0.9708; neighbours 4 O at 1.52–1.56 Å
P ×6 at 0.6560 0.3604 0.1235; neighbours 4 O at 1.52–1.56 Å
O ×6 at 0.7990 0.7553 0.9169; neighbours 1 P at 1.53 Å, 1 Li at 2.01 Å, 2 Mn at 2.31–2.39 Å
O ×6 at 0.9246 0.8393 0.3036; neighbours 1 P at 1.57 Å, 1 Li at 2.01 Å, 2 Mn at 2.20–2.32 Å
O ×6 at 0.6883 0.6768 0.6784; neighbours 1 P at 1.53 Å, 1 Li at 1.88 Å, 1 Mn at 2.10 Å
O ×6 at 0.9836 0.8405 0.7623; neighbours 1 P at 1.54 Å, 1 Li at 1.91 Å, 1 Mn at 2.05 Å
O ×6 at 0.7822 0.7440 0.0253; neighbours 1 P at 1.53 Å, 1 Li at 1.97 Å, 1 Mn at 2.14 Å
O ×6 at 0.6693 0.6547 0.3570; neighbours 1 P at 1.52 Å, 1 Li at 1.91 Å, 1 Mn at 2.12 Å
O ×6 at 0.9413 0.6917 0.6437; neighbours 1 P at 1.53 Å, 1 Li at 1.88 Å, 1 Mn at 2.09 Å
O ×6 at 0.6376 0.5103 0.1248; neighbours 1 P at 1.55 Å, 1 Li at 1.86 Å, 2 Mn at 2.14–2.53 Å
O ×6 at 0.6879 0.5565 0.5834; neighbours 1 P at 1.54 Å, 1 Li at 1.92 Å, 1 Mn at 2.04 Å
O ×6 at 0.9716 0.6698 0.4146; neighbours 1 P at 1.54 Å, 1 Li at 1.98 Å, 1 Mn at 2.11 Å
O ×6 at 0.9397 0.6333 0.9735; neighbours 1 P at 1.52 Å, 1 Li at 1.87 Å, 1 Mn at 2.08 Å
O ×6 at 0.6447 0.4925 0.9647; neighbours 1 P at 1.56 Å, 1 Li at 2.01 Å, 2 Mn at 2.07–2.27 Å
O ×6 at 0.7928 0.5414 0.2909; neighbours 1 P at 1.53 Å, 1 Li at 1.89 Å, 1 Mn at 2.14 Å
O ×6 at 0.5865 0.4190 0.4461; neighbours 1 P at 1.54 Å, 1 Li at 1.93 Å, 2 Mn at 2.31–2.66 Å
O ×6 at 0.7090 0.4481 0.7374; neighbours 1 P at 1.56 Å, 1 Li at 1.98 Å, 2 Mn at 2.30 Å
O ×6 at 0.6711 0.4047 0.8468; neighbours 1 P at 1.52 Å, 1 Li at 1.89 Å, 1 Mn at 2.14 Å
Volume 77.1 Å³ per formula unit, formation energy -1716 kJ/mol

Cu2PO4
Space group P-1 (No. 2), 28 atoms in the conventional cell
Cell: a = 5.996 Å, b = 6.136 Å, c = 9.326 Å, α = 73.95 °, β = 83.53 °, γ = 79.70 °
Cu ×2 at 0.8057 0.6658 0.0396; neighbours 5 O at 1.89–2.35 Å
Cu ×2 at 0.9731 0.8886 0.2740; neighbours 4 O at 1.94–1.98 Å
Cu ×2 at 0.4532 0.6307 0.3621; neighbours 3 O at 1.91–2.20 Å
Cu ×2 at 0.5660 0.8197 0.6556; neighbours 2 O at 1.85–1.90 Å
P ×2 at 0.1196 0.7010 0.6160; neighbours 4 O at 1.50–1.57 Å
P ×2 at 0.2851 0.8090 0.0017; neighbours 4 O at 1.50–1.56 Å
O ×2 at 0.8044 0.9476 0.0972; neighbours 1 P at 1.56 Å, 2 Cu at 1.95 Å
O ×2 at 0.7637 0.5394 0.3017; neighbours 1 P at 1.54 Å, 2 Cu at 1.91–2.35 Å
O ×2 at 0.1316 0.6470 0.9771; neighbours 1 P at 1.55 Å, 2 Cu at 1.94–1.97 Å
O ×2 at 0.1465 0.7188 0.4462; neighbours 1 P at 1.55 Å, 2 Cu at 1.95 Å
O ×2 at 0.8771 0.7494 0.6743; neighbours 1 P at 1.50 Å, 1 Cu at 1.85 Å
O ×2 at 0.5262 0.7390 0.9486; neighbours 1 P at 1.50 Å, 1 Cu at 1.89 Å
O ×2 at 0.2593 0.8140 0.1653; neighbours 1 P at 1.52 Å, 2 Cu at 1.94–2.20 Å
O ×2 at 0.2462 0.8877 0.6435; neighbours 1 P at 1.57 Å, 2 Cu at 1.90–1.98 Å
Volume 80.9 Å³ per formula unit, formation energy -1131 kJ/mol

Cu3P6O32
Space group P-1 (No. 2), 41 atoms in the conventional cell
Cell: a = 6.200 Å, b = 9.176 Å, c = 10.214 Å, α = 95.44 °, β = 96.51 °, γ = 100.93 °
Cu ×1 at 0.0000 0.0000 0.0000; neighbours 4 O at 1.83–1.85 Å
Cu ×2 at 0.8804 0.4763 0.7542; neighbours 4 O at 1.89–2.18 Å
P ×2 at 0.3714 0.4890 0.7904; neighbours 4 O at 1.48–1.59 Å
P ×2 at 0.3096 0.1788 0.8312; neighbours 4 O at 1.45–1.62 Å
P ×2 at 0.4682 0.8004 0.9047; neighbours 4 O at 1.45–1.58 Å
O ×2 at 0.5813 0.4973 0.7326; neighbours 1 P at 1.48 Å, 1 Cu at 1.89 Å
O ×2 at 0.1628 0.4866 0.6996; neighbours 1 P at 1.50 Å, 1 Cu at 1.89 Å
O ×2 at 0.3269 0.3556 0.8755; neighbours 2 P at 1.57–1.62 Å
O ×2 at 0.3963 0.6253 0.9023; neighbours 2 P at 1.58 Å
O ×2 at 0.9122 0.8937 0.1342; neighbours 1 P at 1.51 Å, 1 Cu at 1.83 Å
O ×2 at 0.6326 0.8480 0.3013; neighbours 1 P at 1.45 Å
O ×2 at 0.5000 0.1504 0.9418; neighbours 2 P at 1.57–1.61 Å
O ×2 at 0.2528 0.8558 0.8489; neighbours 1 O at 1.44 Å, 1 P at 1.58 Å
O ×2 at 0.3461 0.1473 0.1648; neighbours 1 P at 1.45 Å
O ×2 at 0.9160 0.5056 0.9591; neighbours 1 O at 1.29 Å, 1 Cu at 2.07 Å
O ×2 at 0.8075 0.1813 0.6072; neighbours 2 O at 1.24–1.30 Å
O ×2 at 0.0877 0.8272 0.9374; neighbours 1 O at 1.44 Å, 1 Cu at 1.85 Å
O ×2 at 0.1027 0.2893 0.3913; neighbours 1 O at 1.21 Å
O ×2 at 0.7356 0.0747 0.5194; neighbours 1 O at 1.24 Å
O ×2 at 0.2750 0.2639 0.4421; neighbours 1 O at 1.21 Å
O ×2 at 0.2413 0.6919 0.4170; neighbours 1 O at 1.30 Å, 1 Cu at 2.18 Å
Volume 562.8 Å³ per formula unit, formation energy -4476 kJ/mol

Mn5H6P4O20
Space group C2/c (No. 15), 140 atoms in the conventional cell
Cell: a = 17.339 Å, b = 9.059 Å, c = 9.168 Å, β = 99.56 °
Mn ×8 at 0.1776 0.9791 0.3914; neighbours 6 O at 1.77–2.35 Å
Mn ×8 at 0.1969 0.5756 0.3186; neighbours 6 O at 1.81–2.48 Å
Mn ×4 at 0.0000 0.1040 0.2500; neighbours 6 O at 2.16–2.23 Å
P ×8 at 0.1606 0.7423 0.6412; neighbours 4 O at 1.51–1.55 Å
P ×8 at 0.0859 0.8141 0.1107; neighbours 4 O at 1.50–1.58 Å
H ×8 at 0.4757 0.2294 0.9951; neighbours 1 O at 0.99 Å
H ×8 at 0.0746 0.4193 0.2916; neighbours 1 O at 0.98 Å
H ×8 at 0.0495 0.5752 0.3505; neighbours 1 O at 0.97 Å
O ×8 at 0.1646 0.7809 0.4778; neighbours 1 P at 1.55 Å, 2 Mn at 1.99–2.48 Å
O ×8 at 0.0753 0.7329 0.6668; neighbours 1 P at 1.54 Å, 1 Mn at 2.19 Å
O ×8 at 0.2037 0.5987 0.6762; neighbours 1 P at 1.51 Å, 2 Mn at 2.06–2.35 Å
O ×8 at 0.2031 0.8660 0.7400; neighbours 1 P at 1.55 Å, 2 Mn at 1.97–2.07 Å
O ×8 at 0.0855 0.9360 0.2279; neighbours 1 P at 1.54 Å, 2 Mn at 2.04–2.16 Å
O ×8 at 0.1504 0.7072 0.1627; neighbours 1 P at 1.50 Å, 1 Mn at 1.93 Å
O ×8 at 0.0059 0.7280 0.0971; neighbours 1 H at 0.99 Å, 1 P at 1.58 Å
O ×8 at 0.0862 0.8835 0.9585; neighbours 1 P at 1.53 Å, 2 Mn at 2.18–2.23 Å
O ×8 at 0.2481 0.0406 0.5410; neighbours 2 Mn at 1.77–1.81 Å
O ×8 at 0.0910 0.5017 0.3588; neighbours 2 H at 0.97 Å, 1 Mn at 2.04 Å
Volume 355.0 Å³ per formula unit, formation energy -6756 kJ/mol